Relaxed crystal structures (computed, ±0.05 eV per atom)

### MgSi2
Space group P1 (No. 1), 12 atoms in the conventional cell
Cell: a = 4.281 Å, b = 5.694 Å, c = 10.008 Å, α = 100.12 °, β = 98.43 °, γ = 96.50 °
Mg ×1 at 0.1012 0.9057 0.8097; neighbours 7 Si at 2.79–3.12 Å, 2 Mg at 3.39–3.46 Å
Mg ×1 at 0.1360 0.6459 0.1792; neighbours 6 Si at 2.55–3.07 Å, 1 Mg at 3.03 Å
Mg ×1 at 0.5571 0.3778 0.3515; neighbours 4 Si at 2.65–2.89 Å, 2 Mg at 3.03–3.34 Å
Mg ×1 at 0.5083 0.9616 0.5477; neighbours 5 Si at 2.60–2.89 Å, 3 Mg at 3.34–3.46 Å
Si ×1 at 0.1599 0.1691 0.0883; neighbours 3 Si at 2.38–2.48 Å, 3 Mg at 2.73–2.89 Å
Si ×1 at 0.5892 0.5988 0.9235; neighbours 4 Si at 2.39–2.48 Å, 2 Mg at 3.09–3.12 Å
Si ×1 at 0.9662 0.3830 0.6636; neighbours 4 Si at 2.37–2.48 Å, 2 Mg at 2.87–3.03 Å
Si ×1 at 0.7203 0.8278 0.3075; neighbours 2 Si at 2.38–2.40 Å, 4 Mg at 2.55–2.71 Å
Si ×1 at 0.0643 0.3892 0.9081; neighbours 4 Si at 2.38–2.48 Å, 2 Mg at 2.79–2.80 Å
Si ×1 at 0.6386 0.9613 0.0917; neighbours 4 Si at 2.39–2.48 Å, 2 Mg at 2.97–3.07 Å
Si ×1 at 0.0491 0.1760 0.4470; neighbours 2 Si at 2.37 Å, 4 Mg at 2.60–2.89 Å
Si ×1 at 0.5101 0.6038 0.6825; neighbours 3 Si at 2.39–2.48 Å, 3 Mg at 2.63–2.88 Å
Volume 58.8 Å³ per formula unit, formation energy 0.57 eV per formula unit

### MgCuGa
Space group Amm2 (No. 38), 24 atoms in the conventional cell
Cell: a = 8.270 Å, b = 5.172 Å, c = 8.805 Å
Mg ×4 at 0.3211 0.0000 0.6691; neighbours 7 Cu at 2.89–3.05 Å, 4 Mg at 2.96–3.14 Å, 5 Ga at 2.98–3.04 Å
Mg ×4 at 0.2052 0.0000 0.3387; neighbours 5 Cu at 2.82–3.01 Å, 7 Ga at 2.90–3.09 Å, 4 Mg at 3.06–3.39 Å
Ga ×2 at 0.5000 0.0000 0.1604; neighbours 6 Cu at 2.52–2.57 Å, 6 Mg at 2.90–2.98 Å
Ga ×4 at 0.0000 0.2486 0.5871; neighbours 4 Ga at 2.52–2.60 Å, 2 Cu at 2.56 Å, 6 Mg at 3.04–3.08 Å
Ga ×2 at 0.0000 0.0000 0.8333; neighbours 4 Ga at 2.52–2.59 Å, 2 Cu at 2.52 Å, 6 Mg at 3.02–3.09 Å
Cu ×4 at 0.2490 0.0000 0.9990; neighbours 4 Ga at 2.52–2.56 Å, 2 Cu at 2.58 Å, 6 Mg at 2.96–3.05 Å
Cu ×4 at 0.5000 0.7524 0.4094; neighbours 2 Ga at 2.54–2.57 Å, 4 Cu at 2.56–2.61 Å, 6 Mg at 2.82–3.01 Å
Volume 47.1 Å³ per formula unit, formation energy -0.54 eV per formula unit

### Na6Fe2C4PO16
Space group C2/c (No. 15), 116 atoms in the conventional cell
Cell: a = 13.843 Å, b = 13.371 Å, c = 9.754 Å, β = 134.05 °
Na ×8 at 0.6589 0.5685 0.6469; neighbours 7 O at 2.35–2.96 Å
Na ×4 at 0.5000 0.1635 0.7500; neighbours 6 O at 2.32–2.50 Å
Na ×8 at 0.2619 0.6795 0.1736; neighbours 8 O at 2.32–3.01 Å
Na ×4 at 0.0000 0.0893 0.7500; neighbours 6 O at 2.31–2.44 Å
Fe ×4 at 0.2500 0.7500 0.5000; neighbours 6 O at 2.09–2.12 Å
Fe ×4 at 0.0000 0.5000 0.0000; neighbours 6 O at 1.98–2.03 Å
P ×4 at 0.5000 0.6240 0.2500; neighbours 4 O at 1.54 Å
C ×8 at 0.3201 0.0299 0.0768; neighbours 3 O at 1.27–1.29 Å
C ×8 at 0.0022 0.7191 0.0708; neighbours 3 O at 1.27–1.30 Å
O ×8 at 0.3774 0.0307 0.7186; neighbours 1 C at 1.29 Å, 1 Fe at 2.03 Å, 2 Na at 2.32–2.64 Å
O ×8 at 0.3415 0.0188 0.9687; neighbours 1 C at 1.29 Å, 1 Fe at 2.01 Å, 2 Na at 2.38–2.87 Å
O ×8 at 0.2395 0.0963 0.0405; neighbours 1 C at 1.27 Å, 1 Fe at 2.12 Å, 3 Na at 2.44–3.01 Å
O ×8 at 0.5452 0.5575 0.1739; neighbours 1 P at 1.54 Å, 4 Na at 2.33–2.55 Å
O ×8 at 0.0494 0.6436 0.0488; neighbours 1 C at 1.30 Å, 1 Fe at 1.98 Å, 2 Na at 2.32–2.50 Å
O ×8 at 0.8759 0.7316 0.9547; neighbours 1 C at 1.27 Å, 1 Fe at 2.09 Å, 1 Na at 2.32 Å
O ×8 at 0.3814 0.6910 0.0875; neighbours 1 P at 1.55 Å, 4 Na at 2.32–2.54 Å
O ×8 at 0.0858 0.7803 0.2068; neighbours 1 C at 1.28 Å, 1 Fe at 2.11 Å, 3 Na at 2.31–2.99 Å
Volume 324.4 Å³ per formula unit, formation energy -56.62 eV per formula unit

### NaAl6Fe3B3Si6O30F
Space group R3m (No. 160), 150 atoms in the conventional cell
Cell: a = 15.813 Å, c = 7.161 Å
Na ×3 at 0.3333 0.6667 0.8832; neighbours 9 O at 2.52–2.77 Å
Al ×18 at 0.9600 0.7009 0.6046; neighbours 6 O at 1.87–1.97 Å
Fe ×9 at 0.2647 0.5295 0.2809; neighbours 5 O at 1.88–2.02 Å, 1 F at 2.18 Å
Si ×18 at 0.1422 0.6673 0.6662; neighbours 4 O at 1.60–1.62 Å
B ×9 at 0.7774 0.2226 0.7850; neighbours 3 O at 1.36–1.39 Å
O ×18 at 0.8768 0.6037 0.7732; neighbours 1 B at 1.36 Å, 2 Al at 1.88–1.91 Å
O ×18 at 0.9539 0.6191 0.4096; neighbours 1 Si at 1.60 Å, 2 Al at 1.87–1.97 Å
O ×18 at 0.8598 0.5220 0.1083; neighbours 1 Si at 1.61 Å, 1 Al at 1.92 Å, 1 Fe at 2.01 Å
O ×9 at 0.0606 0.9394 0.4815; neighbours 1 B at 1.39 Å, 2 Fe at 2.02 Å, 1 Na at 2.52 Å
O ×9 at 0.9326 0.4663 0.8555; neighbours 1 Fe at 1.88 Å, 2 Al at 1.89 Å
O ×9 at 0.7612 0.2388 0.4112; neighbours 2 Si at 1.62 Å, 1 Na at 2.77 Å
O ×9 at 0.8470 0.4235 0.4152; neighbours 2 Si at 1.62 Å, 1 Na at 2.65 Å
F ×3 at 0.6667 0.3333 0.1027; neighbours 3 Fe at 2.18 Å
Volume 516.9 Å³ per formula unit, formation energy -148.99 eV per formula unit

### Na2BeSiO4
Space group P2_1/c (No. 14), 32 atoms in the conventional cell
Cell: a = 7.002 Å, b = 4.924 Å, c = 9.871 Å, β = 90.01 °
Na ×4 at 0.0013 0.7095 0.1099; neighbours 6 O at 2.30–2.66 Å
Na ×4 at 0.2640 0.1838 0.1397; neighbours 6 O at 2.29–2.64 Å
Be ×4 at 0.4990 0.3413 0.9120; neighbours 4 O at 1.60–1.67 Å
Si ×4 at 0.7218 0.3433 0.6581; neighbours 4 O at 1.61–1.64 Å
O ×4 at 0.5610 0.3321 0.0748; neighbours 1 Si at 1.64 Å, 2 Be at 1.67 Å, 1 Na at 2.30 Å
O ×4 at 0.3140 0.3371 0.3785; neighbours 1 Be at 1.60 Å, 1 Si at 1.63 Å, 3 Na at 2.30–2.60 Å
O ×4 at 0.9394 0.2638 0.6242; neighbours 1 Si at 1.61 Å, 5 Na at 2.29–2.66 Å
O ×4 at 0.6830 0.2084 0.3193; neighbours 1 Be at 1.60 Å, 1 Si at 1.63 Å, 3 Na at 2.32–2.64 Å
Volume 85.1 Å³ per formula unit, formation energy -22.55 eV per formula unit

### BaSrI4
Space group Cc (No. 9), 72 atoms in the conventional cell
Cell: a = 15.980 Å, b = 24.188 Å, c = 8.751 Å, β = 114.13 °
Ba ×4 at 0.5533 0.2529 0.9808; neighbours 8 I at 3.45–3.63 Å
Ba ×4 at 0.3640 0.1564 0.1707; neighbours 7 I at 3.41–3.56 Å
Ba ×4 at 0.5991 0.8944 0.1745; neighbours 8 I at 3.33–3.98 Å
Sr ×4 at 0.7793 0.9263 0.8300; neighbours 8 I at 3.36–3.88 Å
Sr ×4 at 0.2216 0.0752 0.5309; neighbours 7 I at 3.20–3.57 Å
Sr ×4 at 0.5104 0.3577 0.4788; neighbours 7 I at 3.23–3.51 Å
I ×4 at 0.4842 0.3898 0.8320; neighbours 3 Sr at 3.38–3.57 Å, 1 Ba at 3.56 Å
I ×4 at 0.4216 0.8738 0.3455; neighbours 3 Ba at 3.41–3.74 Å, 1 Sr at 3.48 Å
I ×4 at 0.1627 0.8475 0.3064; neighbours 2 Sr at 3.36–3.47 Å, 2 Ba at 3.48–3.51 Å
I ×4 at 0.7406 0.8306 0.5296; neighbours 1 Sr at 3.36 Å, 2 Ba at 3.38–3.49 Å
I ×4 at 0.6063 0.1575 0.3193; neighbours 3 Ba at 3.40–3.57 Å, 1 Sr at 3.40 Å
I ×4 at 0.3922 0.0442 0.4223; neighbours 1 Sr at 3.32 Å, 2 Ba at 3.41–3.47 Å
I ×4 at 0.1267 0.9741 0.6353; neighbours 3 Sr at 3.20–3.38 Å
I ×4 at 0.6393 0.0072 0.9612; neighbours 2 Ba at 3.33–3.51 Å, 2 Sr at 3.48–3.50 Å
I ×4 at 0.8522 0.9446 0.2651; neighbours 3 Sr at 3.23–3.53 Å, 1 Ba at 3.98 Å
I ×4 at 0.1989 0.8135 0.8099; neighbours 2 Sr at 3.25–3.39 Å, 2 Ba at 3.41–3.55 Å
I ×4 at 0.4699 0.7702 0.0555; neighbours 1 Sr at 3.28 Å, 3 Ba at 3.45–3.56 Å
I ×4 at 0.3794 0.2943 0.0935; neighbours 2 Ba at 3.43–3.46 Å, 2 Sr at 3.51–3.88 Å
Volume 257.3 Å³ per formula unit, formation energy -11.87 eV per formula unit

* * *

Relaxed crystal structures (±0.05 eV/atom)

### Li2FeSi6O15
Space group P-1 (No. 2), 24 atoms in the conventional cell
Cell: a = 6.735 Å, b = 7.162 Å, c = 7.301 Å, α = 96.69 °, β = 113.09 °, γ = 113.23 °
Li ×2 at 0.7120 0.1773 0.1457; neighbours 4 O at 2.06–2.14 Å
Fe ×1 at 0.0000 0.0000 0.0000; neighbours 6 O at 1.80–2.24 Å
Si ×2 at 0.8746 0.1749 0.6083; neighbours 4 O at 1.60–1.62 Å
Si ×2 at 0.3591 0.1981 0.7873; neighbours 4 O at 1.59–1.65 Å
Si ×2 at 0.7238 0.5129 0.7013; neighbours 4 O at 1.60–1.63 Å
O ×1 at 0.5000 0.5000 0.5000; neighbours 2 Si at 1.60 Å
O ×2 at 0.8289 0.0467 0.7663; neighbours 1 Si at 1.60 Å, 1 Fe at 1.80 Å
O ×2 at 0.3118 0.9795 0.6342; neighbours 2 Si at 1.62–1.65 Å, 1 Li at 2.09 Å
O ×2 at 0.3552 0.1379 0.9893; neighbours 1 Si at 1.59 Å, 2 Li at 2.10–2.14 Å, 1 Fe at 2.24 Å
O ×2 at 0.8382 0.3829 0.6208; neighbours 2 Si at 1.60 Å
O ×2 at 0.6238 0.3952 0.8481; neighbours 2 Si at 1.62 Å
O ×2 at 0.1537 0.2593 0.6513; neighbours 2 Si at 1.61 Å
O ×2 at 0.0484 0.2502 0.1624; neighbours 1 Si at 1.61 Å, 1 Fe at 1.86 Å, 1 Li at 2.06 Å
Volume 282.0 Å³ per formula unit, formation energy -2.770 eV/atom

---

### RbTe6
Space group C2/c (No. 15), 28 atoms in the conventional cell
Cell: a = 11.098 Å, b = 7.403 Å, c = 12.421 Å, β = 108.13 °
Rb ×4 at 0.0000 0.3586 0.7500; neighbours 12 Te at 3.64–3.95 Å
Te ×8 at 0.2909 0.4762 0.6447; neighbours 3 Te at 2.78–3.14 Å, 2 Rb at 3.64–3.94 Å
Te ×8 at 0.6859 0.5424 0.5996; neighbours 3 Te at 2.79–3.14 Å, 2 Rb at 3.67–3.95 Å
Te ×8 at 0.0794 0.6969 0.5638; neighbours 2 Te at 2.78–2.79 Å, 2 Rb at 3.70–3.74 Å
Volume 242.5 Å³ per formula unit, formation energy -0.297 eV/atom

---

### Pd3Ga
Space group Fm-3m (No. 225), 16 atoms in the conventional cell
Cell: a = 6.121 Å
Ga ×4 at 0.5000 0.0000 0.0000; neighbours 14 Pd at 2.65–3.06 Å
Pd ×8 at 0.7500 0.7500 0.7500; neighbours 10 Pd at 2.65–3.06 Å, 4 Ga at 2.65 Å
Pd ×4 at 0.0000 0.0000 0.0000; neighbours 8 Pd at 2.65 Å, 6 Ga at 3.06 Å
Volume 57.3 Å³ per formula unit, formation energy -0.517 eV/atom